# Polymorphs of CaMg6Al (computed, machine-learned potential, ±7 meV/atom)

A) Amm2, 189.5 Å³ per formula unit, energy above the lowest 0 meV/atom
   Ca: 2 Al at 3.19 Å, 10 Mg at 3.21–3.34 Å
   Mg: 8 Mg at 3.15–3.23 Å, 1 Al at 3.16 Å, 2 Ca at 3.29–3.34 Å
   Mg: 8 Mg at 3.11–3.45 Å, 2 Al at 3.13 Å, 2 Ca at 3.23 Å
   Mg: 10 Mg at 3.19–3.41 Å, 2 Al at 3.20 Å
   Mg: 10 Mg at 3.16–3.45 Å, 2 Ca at 3.21 Å
   Al: 8 Mg at 3.13–3.20 Å, 2 Ca at 3.19 Å

B) Amm2, 190.1 Å³ per formula unit, energy above the lowest 5 meV/atom
   Ca: 2 Al at 3.16 Å, 10 Mg at 3.23–3.35 Å
   Mg: 8 Mg at 3.12–3.40 Å, 1 Al at 3.15 Å, 2 Ca at 3.25 Å
   Mg: 10 Mg at 3.16–3.30 Å
   Mg: 8 Mg at 3.12–3.36 Å, 2 Al at 3.14 Å, 2 Ca at 3.23–3.35 Å
   Mg: 10 Mg at 3.15–3.36 Å, 2 Ca at 3.28 Å
   Al: 6 Mg at 3.14 Å, 2 Ca at 3.16 Å

---

# Polymorphs of Ca2Al3Si3O13 (±3 kcal/mol)

1) Pnma, 231.6 Å³ per formula unit, relative energy 0.0 kcal/mol; a = 15.533 Å, b = 5.693 Å, c = 10.477 Å
   Ca: 10 O at 2.18–3.08 Å
   Al: 4 to 6 O at 1.72–2.00 Å
   Si: 4 O at 1.58–1.65 Å
   O: 0 to 2 Si at 1.58–1.65 Å, 0 to 3 Al at 1.72–2.00 Å, 0 to 3 Ca at 2.18–3.08 Å

2) P2_1/m, 223.2 Å³ per formula unit, relative energy 2.6 kcal/mol; a = 8.773 Å, b = 5.575 Å, c = 10.063 Å, β = 114.9 °
   Ca: 10 O at 2.21–3.06 Å
   Al: 6 O at 1.81–2.20 Å
   Si: 4 O at 1.56–1.65 Å
   O: 0 to 3 Al at 1.81–2.20 Å, 0 to 2 Si at 1.56–1.65 Å, 0 to 3 Ca at 2.21–3.06 Å

---

# Polymorphs of CaAl2Si2O12 (±7 meV/atom)

1) P2_1, 238.9 Å³ per formula unit, relative energy 99 meV/atom
   Ca: 7 O at 2.34–3.07 Å
   Al: 4 O at 1.68–1.85 Å
   Si: 4 O at 1.57–1.72 Å
   O: 0 to 1 Si at 1.57–1.72 Å, 0 to 1 Al at 1.68–1.85 Å, 0 to 2 Ca at 2.34–3.07 Å, 0 to 1 O at 1.20–1.46 Å
2) P2_1/c, 223.4 Å³ per formula unit, relative energy 1 meV/atom
   Ca: 7 O at 2.30–2.90 Å
   Al: 4 O at 1.70–1.80 Å
   Si: 4 O at 1.58–1.65 Å
   O: 0 to 1 Si at 1.58–1.65 Å, 0 to 1 Al at 1.70–1.80 Å, 0 to 1 Ca at 2.30–2.90 Å, 0 to 1 O at 1.20 Å
3) P2_1, 234.5 Å³ per formula unit, relative energy 0 meV/atom
   Ca: 8 to 9 O at 2.33–3.13 Å
   Al: 4 O at 1.71–1.80 Å
   Si: 4 O at 1.59–1.65 Å
   O: 0 to 1 Si at 1.59–1.65 Å, 0 to 1 Al at 1.71–1.80 Å, 0 to 1 Ca at 2.33–3.13 Å, 0 to 1 O at 1.20 Å

---

# Polymorphs of CaAl2Si6O20

a) Pc, 427.0 Å³ per formula unit, energy above the lowest 38 meV/atom
   Ca: 7 O at 2.32–2.64 Å
   Al: 4 O at 1.70–1.79 Å
   Si: 4 O at 1.58–1.63 Å
   O: 0 to 2 Si at 1.58–1.63 Å, 0 to 1 Al at 1.70–1.79 Å, 0 to 1 Ca at 2.32–2.64 Å, 0 to 1 O at 1.20 Å
b) P2_1, 391.4 Å³ per formula unit, energy above the lowest 227 meV/atom
   Ca: 8 O at 2.33–3.02 Å
   Al: 4 O at 1.72–1.78 Å
   Si: 4 O at 1.59–1.68 Å
   O: 0 to 2 Si at 1.59–1.68 Å, 0 to 1 Al at 1.72–1.78 Å, 0 to 1 Ca at 2.33–3.02 Å
c) Pc, 432.6 Å³ per formula unit, energy above the lowest 0 meV/atom
   Ca: 7 O at 2.32–2.69 Å
   Al: 4 O at 1.70–1.80 Å
   Si: 4 O at 1.58–1.63 Å
   O: 0 to 2 Si at 1.58–1.63 Å, 0 to 1 Al at 1.70–1.80 Å, 0 to 1 Ca at 2.32–2.69 Å, 0 to 2 O at 1.26 Å